Polymorphs of KNdEuWO6 (calculated, from a machine-learned potential, ±6 kJ/mol)

a) P4_2, 144.6 Å³ per formula unit, relative energy 0.0 kJ/mol; a = 8.362 Å, c = 8.272 Å
   K: 12 O at 2.70–3.25 Å
   Nd: 6 O at 2.25–2.39 Å
   Eu: 8 O at 2.47–2.79 Å
   W: 6 O at 1.89–1.96 Å
   O: 1 W at 1.89–1.96 Å, 1 Nd at 2.25–2.39 Å, 2 K at 2.70–3.25 Å, 1 to 2 Eu at 2.47–2.79 Å

b) F-43m, 147.8 Å³ per formula unit, relative energy 40.7 kJ/mol; a = 8.393 Å
   K: 12 O at 2.97 Å
   Nd: 6 O at 2.28 Å
   Eu: 12 O at 2.97 Å
   W: 6 O at 1.91 Å
   O: 1 W at 1.91 Å, 1 Nd at 2.28 Å, 2 Eu at 2.97 Å, 2 K at 2.97 Å

---

Polymorphs of BaNdEuNbO6 (±1.5 kcal/mol)

1) P-1, 149.9 Å³ per formula unit, energy above the lowest 0.0 kcal/mol
   Ba: 12 O at 2.66–3.62 Å
   Nd: 6 O at 2.31–2.33 Å
   Eu: 8 O at 2.53–3.14 Å
   Nb: 6 O at 1.99–2.01 Å
   O: 1 Nb at 1.99–2.01 Å, 1 Nd at 2.31–2.33 Å, 2 Ba at 2.66–3.62 Å, 1 to 2 Eu at 2.53–3.14 Å

2) F-43m, 153.7 Å³ per formula unit, energy above the lowest 12.9 kcal/mol
   Ba: 12 O at 3.01 Å
   Nd: 6 O at 2.27 Å
   Eu: 12 O at 3.01 Å
   Nb: 6 O at 1.98 Å
   O: 1 Nb at 1.98 Å, 1 Nd at 2.27 Å, 2 Eu at 3.01 Å, 2 Ba at 3.01 Å